# Crystal structures of Ti2RePt (calculated, from a machine-learned potential, ±0.6 kcal/mol)

A) Fm-3m, 60.2 Å³ per formula unit, energy above the lowest 6.3 kcal/mol; a = 6.221 Å
   Ti (0.750, 0.250, 0.750): 4 Pt at 2.69 Å, 4 Re at 2.69 Å, 6 Ti at 3.11 Å
   Re (0.000, 0.000, 0.000): 8 Ti at 2.69 Å, 6 Pt at 3.11 Å
   Pt (0.500, 0.500, 0.500): 8 Ti at 2.69 Å, 6 Re at 3.11 Å
B) P4/mmm, 60.5 Å³ per formula unit, energy above the lowest 0.0 kcal/mol; a = 3.156 Å, c = 6.080 Å
   Ti (0.500, 0.500, 0.257): 4 Re at 2.68 Å, 4 Pt at 2.72 Å, 6 Ti at 2.95–3.16 Å
   Re (0.000, 0.000, 0.500): 8 Ti at 2.68 Å, 2 Pt at 3.04 Å, 4 Re at 3.16 Å
   Pt (0.000, 0.000, 0.000): 8 Ti at 2.72 Å, 2 Re at 3.04 Å, 4 Pt at 3.16 Å

---

# Crystal structures of Ti2Sn (±0.5 kcal/mol)

a) F-43m, 67.7 Å³ per formula unit, relative energy 52.6 kcal/mol
   Ti: 4 Ti at 2.80 Å, 4 Sn at 2.80 Å
   Ti: 4 Ti at 2.80 Å, 6 Sn at 3.23 Å
   Sn: 10 Ti at 2.80–3.23 Å
b) P6_3/mmc, 54.1 Å³ per formula unit, relative energy 0.0 kcal/mol
   Ti: 5 Sn at 2.72–2.81 Å, 12 Ti at 3.06–3.91 Å
   Ti: 8 Ti at 2.81–3.06 Å, 6 Sn at 3.06 Å
   Sn: 11 Ti at 2.72–3.06 Å

---

# Crystal structures of Ti2TcGa (±7 meV/atom)

1) Fm-3m, 60.7 Å³ per formula unit, relative energy 89 meV/atom
   Ti: 4 Tc at 2.70 Å, 4 Ga at 2.70 Å, 6 Ti at 3.12 Å
   Ga: 8 Ti at 2.70 Å, 6 Tc at 3.12 Å
   Tc: 8 Ti at 2.70 Å, 6 Ga at 3.12 Å

2) P4/mmm, 60.8 Å³ per formula unit, relative energy 0 meV/atom
   Ti: 4 Tc at 2.67 Å, 4 Ga at 2.74 Å, 6 Ti at 2.88–3.18 Å
   Ga: 8 Ti at 2.74 Å, 2 Tc at 3.00 Å
   Tc: 8 Ti at 2.67 Å, 2 Ga at 3.00 Å, 4 Tc at 3.18 Å